# Relaxed crystal structures (calculated, ±0.7 kcal/mol per atom)

CdI2
Space group P3m1 (No. 156), 33 atoms in the conventional cell
Cell: a = 4.215 Å, c = 74.855 Å
Cd ×1 at 0.0000 0.0000 0.9318
Cd ×1 at 0.0000 0.0000 0.0227
Cd ×1 at 0.0000 0.0000 0.8409
Cd ×1 at 0.0000 0.0000 0.3864
Cd ×1 at 0.0000 0.0000 0.7500
Cd ×1 at 0.3333 0.6667 0.2045
Cd ×1 at 0.3333 0.6667 0.1137
Cd ×1 at 0.0000 0.0000 0.4773
Cd ×1 at 0.0000 0.0000 0.2955
Cd ×1 at 0.0000 0.0000 0.6591
Cd ×1 at 0.0000 0.0000 0.5682
I ×1 at 0.6667 0.3333 0.5910
I ×1 at 0.3333 0.6667 0.5454
I ×1 at 0.3333 0.6667 0.4545
I ×1 at 0.6667 0.3333 0.4092
I ×1 at 0.3333 0.6667 0.6363
I ×1 at 0.6667 0.3333 0.8637
I ×1 at 0.6667 0.3333 0.9546
I ×1 at 0.3333 0.6667 0.7272
I ×1 at 0.6667 0.3333 0.7728
I ×1 at 0.3333 0.6667 0.8181
I ×1 at 0.6667 0.3333 0.0455
I ×1 at 0.0000 0.0000 0.1817
I ×1 at 0.6667 0.3333 0.2273
I ×1 at 0.0000 0.0000 0.0909
I ×1 at 0.3333 0.6667 0.9090
I ×1 at 0.3333 0.6667 0.2727
I ×1 at 0.3333 0.6667 0.9999
I ×1 at 0.6667 0.3333 0.3183
I ×1 at 0.3333 0.6667 0.3636
I ×1 at 0.6667 0.3333 0.6819
I ×1 at 0.6667 0.3333 0.1365
I ×1 at 0.6667 0.3333 0.5001
Volume 104.7 Å³ per formula unit, formation energy -49 kcal/mol

CdI2
Space group P3m1 (No. 156), 18 atoms in the conventional cell
Cell: a = 4.218 Å, c = 40.471 Å
Cd ×1 at 0.6667 0.3333 0.5387
Cd ×1 at 0.6667 0.3333 0.0381
Cd ×1 at 0.3333 0.6667 0.6386
Cd ×1 at 0.6667 0.3333 0.2052
Cd ×1 at 0.0000 0.0000 0.3725
Cd ×1 at 0.6667 0.3333 0.8707
I ×1 at 0.3333 0.6667 0.1638
I ×1 at 0.6667 0.3333 0.4153
I ×1 at 0.0000 0.0000 0.0809
I ×1 at 0.0000 0.0000 0.9136
I ×1 at 0.6667 0.3333 0.6759
I ×1 at 0.3333 0.6667 0.3311
I ×1 at 0.3333 0.6667 0.9967
I ×1 at 0.0000 0.0000 0.5865
I ×1 at 0.0000 0.0000 0.2480
I ×1 at 0.3333 0.6667 0.8293
I ×1 at 0.3333 0.6667 0.4981
I ×1 at 0.0000 0.0000 0.7470
Volume 103.9 Å³ per formula unit, formation energy -39 kcal/mol

CdIn4I6
Space group P4/mnc (No. 128), 22 atoms in the conventional cell
Cell: a = 8.908 Å, c = 9.712 Å
Cd ×2 at 0.0000 0.0000 0.0000
In ×8 at 0.8566 0.6434 0.7500
I ×8 at 0.8513 0.3072 0.0000
I ×4 at 0.0000 0.0000 0.2942
Volume 385.3 Å³ per formula unit, formation energy -145 kcal/mol

CdN4I6
Space group C2/m (No. 12), 44 atoms in the conventional cell
Cell: a = 19.564 Å, b = 9.592 Å, c = 9.592 Å, β = 119.21 °
Cd ×4 at 0.3744 0.0000 0.6285
I ×4 at 0.0281 0.5000 0.7816
I ×4 at 0.2781 0.5000 0.5294
I ×8 at 0.4824 0.6413 0.2312
I ×4 at 0.2329 0.0000 0.1240
I ×4 at 0.2321 0.0000 0.8416
N ×8 at 0.3737 0.2142 0.8377
N ×8 at 0.3753 0.2123 0.4142
Volume 392.8 Å³ per formula unit, formation energy 424 kcal/mol

CdN2I3
Space group P1 (No. 1), 24 atoms in the conventional cell
Cell: a = 8.034 Å, b = 8.752 Å, c = 12.674 Å, α = 101.91 °, β = 93.47 °, γ = 102.10 °
Cd ×1 at 0.7524 0.1006 0.6899
Cd ×1 at 0.1981 0.8872 0.1835
Cd ×1 at 0.7827 0.6835 0.7990
Cd ×1 at 0.1811 0.3669 0.2192
I ×1 at 0.4426 0.6413 0.0661
I ×1 at 0.8077 0.3680 0.5204
I ×1 at 0.6053 0.0029 0.4770
I ×1 at 0.5428 0.9878 0.1492
I ×1 at 0.0901 0.0921 0.7102
I ×1 at 0.9840 0.8765 0.0006
I ×1 at 0.9441 0.6980 0.6052
I ×1 at 0.2847 0.2981 0.0164
I ×1 at 0.5630 0.8914 0.8087
I ×1 at 0.1149 0.1389 0.3364
I ×1 at 0.1324 0.6636 0.3157
I ×1 at 0.6541 0.3748 0.8186
N ×1 at 0.5302 0.5035 0.3106
N ×1 at 0.3194 0.5099 0.5333
N ×1 at 0.1277 0.5458 0.8106
N ×1 at 0.8526 0.3369 0.1190
N ×1 at 0.2502 0.5206 0.7871
N ×1 at 0.7403 0.3833 0.0999
N ×1 at 0.6542 0.5874 0.3396
N ×1 at 0.4455 0.5409 0.5809
Volume 211.9 Å³ per formula unit, formation energy -39 kcal/mol

CdI2O6
Space group P2_12_12_1 (No. 19), 36 atoms in the conventional cell
Cell: a = 5.545 Å, b = 5.830 Å, c = 17.365 Å
Cd ×4 at 0.7077 0.6711 0.0940
I ×4 at 0.2468 0.2828 0.7089
I ×4 at 0.0303 0.1369 0.0776
O ×4 at 0.5454 0.1056 0.5158
O ×4 at 0.6076 0.9968 0.6619
O ×4 at 0.7248 0.6870 0.5481
O ×4 at 0.0424 0.5216 0.1632
O ×4 at 0.3621 0.8733 0.1245
O ×4 at 0.5165 0.5338 0.2088
Volume 140.3 Å³ per formula unit, formation energy -133 kcal/mol

CdIO4
Space group Pnma (No. 62), 24 atoms in the conventional cell
Cell: a = 10.886 Å, b = 6.877 Å, c = 4.757 Å
Cd ×4 at 0.0000 0.5000 0.0000
I ×4 at 0.7136 0.2500 0.9884
O ×8 at 0.6674 0.4548 0.7769
O ×4 at 0.5699 0.2500 0.2177
O ×4 at 0.8813 0.2500 0.8482
Volume 89.0 Å³ per formula unit, formation energy -72 kcal/mol

Cd3PI3
Space group Pm (No. 6), 7 atoms in the conventional cell
Cell: a = 7.232 Å, b = 4.420 Å, c = 7.614 Å, β = 90.45 °
Cd ×1 at 0.4679 0.5000 0.3020
Cd ×1 at 0.5003 0.0000 0.8825
Cd ×1 at 0.0371 0.0000 0.1432
P ×1 at 0.3770 0.0000 0.1833
I ×1 at 0.8758 0.5000 0.3390
I ×1 at 0.8775 0.0000 0.8079
I ×1 at 0.3564 0.5000 0.6754
Volume 243.4 Å³ per formula unit, formation energy -81 kcal/mol